# Lowest-energy products of mixtures of solids, 0 K (computed)

Zr3N4 + Ga -> GaN + 3 ZrN
Formation energies (eV): Zr3N4 -11.784; Ga 0.000; GaN -1.367; ZrN -3.775.
ΔE = 1×(-1.367) + 3×(-3.775) − 1×(-11.784) − 1×(0.000) ≈ -0.91 ± 0.7 eV

PmI3 + Ir: no products of lower energy found

BaSe + H2Se -> H2 + BaSe2
Formation energies (eV): BaSe -4.79; H2Se 0.01; H2 0.00; BaSe2 -4.94.
ΔE = 1×(0.00) + 1×(-4.94) − 1×(-4.79) − 1×(0.01) = -0.16 ± 0.3 eV

3 CoS + 2 Nd -> 3 Co + Nd2S3
Formation energies (eV): CoS -0.855; Nd 0.000; Co 0.000; Nd2S3 -12.107.
ΔE = 3×(0.000) + 1×(-12.107) − 3×(-0.855) − 2×(0.000) ≈ -9.54 ± 0.3 eV

Al2Te3 + Na2Te -> 2 NaAlTe2
Formation energies (eV): Al2Te3 -2.83; Na2Te -3.33; NaAlTe2 -3.38.
ΔE = 2×(-3.38) − 1×(-2.83) − 1×(-3.33) = -0.60 ± 0.2 eV

EuF2 + CsF: no products of lower energy found

WBr6 + 2 Gd -> W + 2 GdBr3
Formation energies (eV): WBr6 -3.08; Gd 0.00; W 0.00; GdBr3 -8.40.
ΔE = 1×(0.00) + 2×(-8.40) − 1×(-3.08) − 2×(0.00) = -13.72 ± 0.18 eV

PbI2 + GaI3: no products of lower energy found

HgF2 + 2 Na -> Hg + 2 NaF
Formation energies (eV): HgF2 -4.62; Na 0.00; Hg 0.00; NaF -5.97.
ΔE = 1×(0.00) + 2×(-5.97) − 1×(-4.62) − 2×(0.00) = -7.32 ± 0.1 eV

2 CoO + U -> 2 Co + UO2
Formation energies (eV): CoO -2.41; U 0.00; Co 0.00; UO2 -11.30.
ΔE = 2×(0.00) + 1×(-11.30) − 2×(-2.41) − 1×(0.00) = -6.48 ± 0.1 eV

---

# Polymorphs of ZrN2O9 (±1.9 kcal/mol)

A) P1, 178.4 Å³ per formula unit, energy above the lowest 0.0 kcal/mol; a = 7.699 Å, b = 9.064 Å, c = 10.925 Å, α = 80.2 °, β = 72.8 °, γ = 81.5 °
   Zr: 8 O at 2.09–2.24 Å
   N: 3 O at 1.18–1.30 Å
   O: 0 to 1 O at 1.21–1.53 Å, 0 to 2 Zr at 2.09–2.24 Å, 0 to 1 N at 1.18–1.30 Å

B) P-1, 171.2 Å³ per formula unit, energy above the lowest 33.8 kcal/mol; a = 7.539 Å, b = 8.525 Å, c = 10.946 Å, α = 79.7 °, β = 88.2 °, γ = 81.8 °
   Zr: 7 to 8 O at 1.92–2.59 Å
   N: 2 to 3 O at 1.18–1.30 Å
   O: 0 to 2 O at 1.24–1.34 Å, 0 to 2 Zr at 1.92–2.59 Å, 0 to 1 N at 1.18–1.30 Å

---

# Polymorphs of Zr3N (±0.6 kcal/mol)

1) Cmmm, 71.3 Å³ per formula unit, energy above the lowest 0.0 kcal/mol
   Zr: 2 N at 2.20 Å
   Zr: 2 N at 2.39 Å
   N: 6 Zr at 2.20–2.39 Å
2) I4/mmm, 70.3 Å³ per formula unit, energy above the lowest 5.3 kcal/mol
   Zr: 1 N at 2.24 Å
   Zr: 4 N at 2.32 Å
   N: 6 Zr at 2.24–2.32 Å

---

# Polymorphs of Zr5N5O2 (±7 meV/atom)

a) C2/m, 141.6 Å³ per formula unit, relative energy 0 meV/atom; a = 10.463 Å, b = 3.085 Å, c = 9.118 Å, β = 105.8 °
   Zr: 1 to 2 O at 2.12–2.22 Å, 4 to 6 N at 2.17–3.02 Å
   N: 5 to 6 Zr at 2.17–3.02 Å
   O: 4 Zr at 2.12–2.22 Å

b) Cm, 141.6 Å³ per formula unit, relative energy 11 meV/atom; a = 10.442 Å, b = 3.087 Å, c = 18.272 Å, β = 105.9 °
   Zr: 0 to 3 O at 2.11–2.45 Å, 3 to 6 N at 2.05–2.98 Å
   N: 4 to 6 Zr at 2.05–2.98 Å
   O: 4 to 5 Zr at 2.11–2.45 Å

---

# Bond lengths by coordination number

bond      neighbours  average length, median (Å)  average length, middle 80% (Å)  crystals  example
Zr(IV)–N  4           2.09                        2.07–2.10                       11        Mg4ZrN4
Ru(IV)–N  4           1.93                        1.87–1.96                       7         Sr7RuN6
Rh(IV)–N  4           1.98                        1.92–1.99                       4         Sr7RhN6

---

# Polymorphs of MgZrN2 (±3 kJ/mol)

a) Pnma, 52.7 Å³ per formula unit, energy above the lowest 29.7 kJ/mol; a = 6.408 Å, b = 4.452 Å, c = 7.386 Å
   Mg (0.578, 0.750, 0.381): 5 N at 2.11–2.23 Å
   Zr (0.589, 0.750, 0.869): 5 N at 2.08–2.23 Å
   N (0.580, 0.250, 0.885): 3 Zr at 2.12–2.23 Å, 2 Mg at 2.19–2.21 Å
   N (0.583, 0.250, 0.370): 2 Zr at 2.08–2.10 Å, 3 Mg at 2.11–2.23 Å
b) I4_1/amd, 45.3 Å³ per formula unit, energy above the lowest 0.0 kJ/mol; a = 4.446 Å, c = 9.169 Å; origin choice 2
   Mg (0.500, 0.750, 0.875): 6 N at 2.22–2.38 Å
   Zr (0.500, 0.250, 0.625): 6 N at 2.20–2.22 Å
   N (0.000, 0.750, 0.885): 3 Zr at 2.20–2.22 Å, 3 Mg at 2.22–2.38 Å

---

# Bond lengths by coordination number

| bond | neighbours | average length, median (Å) | average length, middle 80% (Å) | crystals | example |
| --- | --- | --- | --- | --- | --- |
| Zr–N | 3 | 2.09 | 2.05–2.26 | 4 | Ba3ZrN3 |
| Zr–N | 4 | 2.09 | 2.07–2.18 | 19 | Sr5Zr2N6 |
| Zr–N | 5 | 2.16 | 2.10–2.23 | 20 | Co4ZrN4 |
| Zr–N | 6 | 2.24 | 2.20–2.29 | 39 | ZrTaN2 |
| Zr–N | 8 | 2.38 | 2.29–2.44 | 4 | Zr3Ge6N11 |

---

# Polymorphs of Zr7N4O8 (±3 kcal/mol)

a) P-1, 230.3 Å³ per formula unit, energy above the lowest 1.9 kcal/mol; a = 6.133 Å, b = 6.181 Å, c = 6.388 Å, α = 100.3 °, β = 99.7 °, γ = 99.2 °
   Zr: 4 to 5 O at 2.06–2.81 Å, 2 to 3 N at 2.06–2.27 Å
   N: 4 Zr at 2.06–2.27 Å
   O: 4 Zr at 2.06–2.81 Å

b) P1, 229.3 Å³ per formula unit, energy above the lowest 0.0 kcal/mol; a = 6.170 Å, b = 6.200 Å, c = 6.278 Å, α = 99.8 °, β = 99.2 °, γ = 99.2 °
   Zr: 3 to 6 O at 2.06–2.88 Å, 1 to 3 N at 2.07–2.36 Å
   N: 4 Zr at 2.07–2.36 Å
   O: 4 Zr at 2.06–2.88 Å

---

# Lowest-energy products of mixtures of solids, 0 K

Zr3N4 + U → 2 ZrN + ZrUN2   -2.71 ± 0.7 eV
3 PdF2 + 2 Rh → 3 Pd + 2 RhF3   -1.93 ± 0.2 eV
SnCl4 + ThCl4: no products of lower energy found
PmCl3 + DyCl3: no products of lower energy found
3 PuSe2 + 4 Tb → Pu + 2 PuSe + 4 TbSe   -8.92 ± 0.5 eV
MnCl2 + Bi: no products of lower energy found
Cr2O3 + P2O5 → 2 CrPO4   -2.24 ± 0.2 eV
2 SbF3 + 3 Cd → 2 Sb + 3 CdF2   -2.59 ± 0.2 eV

---

Zr3N4 + Hf3N4: no products of lower energy found
TiS2 + IrS2: no products of lower energy found